Relaxed crystal structures (calculated, ±0.9 kcal/mol per atom)

K3UF3
Space group P1 (No. 1), 7 atoms in the conventional cell
Cell: a = 6.280 Å, b = 6.369 Å, c = 7.216 Å, α = 114.13 °, β = 113.45 °, γ = 93.98 °
K ×1 at 0.8001 0.2355 0.5469; neighbours 3 F at 2.65–2.72 Å
K ×1 at 0.5310 0.4984 0.0157; neighbours 3 F at 2.64–2.70 Å
K ×1 at 0.2476 0.8139 0.5317; neighbours 3 F at 2.61–2.73 Å
U ×1 at 0.9978 0.0314 0.0226; neighbours 3 F at 2.23–2.26 Å
F ×1 at 0.8892 0.9037 0.2299; neighbours 1 U at 2.26 Å, 3 K at 2.69–2.73 Å
F ×1 at 0.1492 0.1372 0.8277; neighbours 1 U at 2.26 Å, 3 K at 2.61–2.65 Å
F ×1 at 0.6800 0.1251 0.8255; neighbours 1 U at 2.23 Å, 3 K at 2.65–2.72 Å
Volume 232.2 Å³ per formula unit, formation energy -333 kcal/mol

K2UF6
Space group Immm (No. 71), 18 atoms in the conventional cell
Cell: a = 4.081 Å, b = 6.044 Å, c = 12.299 Å
K ×4 at 0.0000 0.0000 0.6688; neighbours 8 F at 2.66–2.74 Å
U ×2 at 0.0000 0.0000 0.0000; neighbours 8 F at 2.21–2.38 Å
F ×8 at 0.0000 0.7756 0.8585; neighbours 1 U at 2.21 Å, 3 K at 2.66–2.70 Å
F ×4 at 0.0000 0.7034 0.5000; neighbours 2 U at 2.38 Å, 2 K at 2.74 Å
Volume 151.7 Å³ per formula unit, formation energy -756 kcal/mol

K3UF7
Space group I4_1/a (No. 88), 88 atoms in the conventional cell, origin choice 2
Cell: a = 9.165 Å, c = 18.031 Å
K ×4 at 0.0000 0.2500 0.6250; neighbours 6 F at 2.60 Å
K ×4 at 0.5000 0.7500 0.6250; neighbours 8 F at 2.65–2.69 Å
K ×16 at 0.7584 0.0345 0.7630; neighbours 9 F at 2.58–3.14 Å
U ×8 at 0.5000 0.7500 0.8546; neighbours 7 F at 2.17–2.27 Å
F ×16 at 0.2246 0.6740 0.6464; neighbours 1 U at 2.17 Å, 3 K at 2.65–2.85 Å
F ×16 at 0.0688 0.4768 0.3919; neighbours 1 U at 2.27 Å, 4 K at 2.58–3.12 Å
F ×8 at 0.0000 0.2500 0.4803; neighbours 1 U at 2.27 Å, 5 K at 2.61–3.14 Å
F ×16 at 0.0103 0.8944 0.7451; neighbours 1 U at 2.23 Å, 3 K at 2.61–2.69 Å
Volume 189.3 Å³ per formula unit, formation energy -889 kcal/mol

K3UF6
Space group I4/mmm (No. 139), 20 atoms in the conventional cell
Cell: a = 7.247 Å, c = 9.303 Å
K ×4 at 0.0000 0.5000 0.2500; neighbours 4 F at 2.68 Å
K ×2 at 0.0000 0.0000 0.5000; neighbours 2 F at 2.36 Å
U ×2 at 0.0000 0.0000 0.0000; neighbours 6 F at 2.28 Å
F ×8 at 0.8151 0.5000 0.5000; neighbours 1 U at 2.28 Å, 2 K at 2.68 Å
F ×4 at 0.5000 0.5000 0.7464; neighbours 1 U at 2.29 Å, 1 K at 2.36 Å
Volume 244.3 Å³ per formula unit, formation energy -726 kcal/mol

K2UF6
Space group P-62m (No. 189), 9 atoms in the conventional cell
Cell: a = 6.498 Å, c = 3.721 Å
K ×2 at 0.3333 0.6667 0.5000; neighbours 9 F at 2.58–2.83 Å
U ×1 at 0.0000 0.0000 0.0000; neighbours 9 F at 2.24–2.38 Å
F ×3 at 0.0000 0.2273 0.5000; neighbours 2 U at 2.38 Å, 2 K at 2.58 Å
F ×3 at 0.3447 0.3447 0.0000; neighbours 1 U at 2.24 Å, 4 K at 2.83 Å
Volume 136.1 Å³ per formula unit, formation energy -758 kcal/mol

KVF3
Space group Pm-3m (No. 221), 5 atoms in the conventional cell
Cell: a = 4.109 Å
K ×1 at 0.5000 0.5000 0.5000; neighbours 12 F at 2.91 Å
V ×1 at 0.0000 0.0000 0.0000; neighbours 6 F at 2.05 Å
F ×3 at 0.5000 0.0000 0.0000; neighbours 2 V at 2.05 Å, 4 K at 2.91 Å
Volume 69.4 Å³ per formula unit, formation energy -350 kcal/mol